Relaxed crystal structures (computed, machine-learned potential, ±3 kJ/mol per atom)

Li2CSbPO7
Space group P2_1 (No. 4), 24 atoms in the conventional cell
Cell: a = 5.053 Å, b = 6.544 Å, c = 9.148 Å, β = 102.38 °
Li ×2 at 0.8555 0.6226 0.0467; neighbours 4 O at 1.87–2.14 Å
Li ×2 at 0.6095 0.0027 0.3614; neighbours 4 O at 1.90–2.02 Å
Sb ×2 at 0.1504 0.3254 0.3147; neighbours 5 O at 2.07–2.39 Å
P ×2 at 0.1415 0.7793 0.3784; neighbours 4 O at 1.51–1.57 Å
C ×2 at 0.7239 0.2202 0.0982; neighbours 3 O at 1.22–1.34 Å
O ×2 at 0.9309 0.3013 0.0559; neighbours 1 C at 1.30 Å, 2 Li at 1.96–2.14 Å, 1 Sb at 2.39 Å
O ×2 at 0.4810 0.6537 0.9843; neighbours 1 C at 1.22 Å, 1 Li at 1.87 Å
O ×2 at 0.7577 0.2157 0.2473; neighbours 1 C at 1.34 Å, 1 Li at 1.98 Å, 1 Sb at 2.08 Å
O ×2 at 0.2183 0.9652 0.2970; neighbours 1 P at 1.52 Å, 1 Li at 1.95 Å, 1 Sb at 2.39 Å
O ×2 at 0.9825 0.6213 0.2635; neighbours 1 P at 1.57 Å, 1 Li at 1.95 Å, 1 Sb at 2.13 Å
O ×2 at 0.6143 0.1713 0.5313; neighbours 1 P at 1.51 Å, 1 Li at 1.90 Å
O ×2 at 0.9372 0.8493 0.4746; neighbours 1 P at 1.56 Å, 1 Li at 2.02 Å, 1 Sb at 2.07 Å
Volume 147.7 Å³ per formula unit, formation energy -2399 kJ/mol

Li2CSbPO7
Space group P-1 (No. 2), 24 atoms in the conventional cell
Cell: a = 4.923 Å, b = 6.633 Å, c = 9.234 Å, α = 86.75 °, β = 86.80 °, γ = 80.81 °
Li ×2 at 0.7160 0.9571 0.1974; neighbours 4 O at 1.94–2.06 Å
Li ×2 at 0.8019 0.5691 0.2046; neighbours 4 O at 1.92–2.02 Å
Sb ×2 at 0.1673 0.2190 0.3691; neighbours 5 O at 2.07–2.35 Å
P ×2 at 0.2487 0.7285 0.3718; neighbours 4 O at 1.50–1.57 Å
C ×2 at 0.1754 0.2202 0.0833; neighbours 3 O at 1.24–1.34 Å
O ×2 at 0.8618 0.7668 0.0490; neighbours 1 C at 1.24 Å, 2 Li at 1.93 Å
O ×2 at 0.9629 0.2728 0.1781; neighbours 1 C at 1.34 Å, 1 Li at 2.02 Å, 1 Sb at 2.07 Å
O ×2 at 0.4029 0.1601 0.1436; neighbours 1 C at 1.28 Å, 1 Li at 1.94 Å, 1 Sb at 2.35 Å
O ×2 at 0.0430 0.9246 0.3312; neighbours 1 P at 1.56 Å, 1 Li at 2.06 Å, 1 Sb at 2.19 Å
O ×2 at 0.1395 0.5475 0.3116; neighbours 1 P at 1.53 Å, 1 Li at 1.96 Å, 1 Sb at 2.20 Å
O ×2 at 0.7713 0.2943 0.4581; neighbours 1 P at 1.57 Å, 1 Sb at 2.07 Å
O ×2 at 0.5368 0.7473 0.3175; neighbours 1 P at 1.50 Å, 2 Li at 1.92–2.01 Å
Volume 148.4 Å³ per formula unit, formation energy -2417 kJ/mol

LiSiCPO7
Space group P1 (No. 1), 22 atoms in the conventional cell
Cell: a = 4.817 Å, b = 5.881 Å, c = 8.588 Å, α = 93.98 °, β = 92.99 °, γ = 93.34 °
Li ×1 at 0.2777 0.4794 0.8099; neighbours 4 O at 1.86–2.23 Å
Li ×1 at 0.8053 0.9820 0.1754; neighbours 4 O at 1.86–2.12 Å
Si ×1 at 0.7791 0.2674 0.6593; neighbours 6 O at 1.73–1.80 Å
Si ×1 at 0.2011 0.7387 0.3417; neighbours 6 O at 1.71–1.82 Å
P ×1 at 0.7195 0.7538 0.5637; neighbours 4 O at 1.51–1.54 Å
P ×1 at 0.2592 0.2613 0.4354; neighbours 4 O at 1.51–1.54 Å
C ×1 at 0.7204 0.2420 0.9160; neighbours 3 O at 1.21–1.33 Å
C ×1 at 0.2956 0.7486 0.0879; neighbours 3 O at 1.21–1.32 Å
O ×1 at 0.3540 0.7308 0.9522; neighbours 1 C at 1.21 Å, 1 Li at 1.86 Å
O ×1 at 0.9550 0.2923 0.8507; neighbours 1 C at 1.31 Å, 1 Si at 1.80 Å, 1 Li at 1.91 Å
O ×1 at 0.5224 0.2290 0.8007; neighbours 1 C at 1.33 Å, 1 Si at 1.79 Å, 1 Li at 1.94 Å
O ×1 at 0.8352 0.9758 0.6477; neighbours 1 P at 1.51 Å, 1 Si at 1.75 Å
O ×1 at 0.7277 0.5667 0.6782; neighbours 1 P at 1.53 Å, 1 Si at 1.79 Å
O ×1 at 0.0968 0.3281 0.5792; neighbours 1 P at 1.54 Å, 1 Si at 1.74 Å, 1 Li at 2.23 Å
O ×1 at 0.4137 0.7746 0.5092; neighbours 1 P at 1.54 Å, 1 Si at 1.71 Å
O ×1 at 0.5624 0.2347 0.4908; neighbours 1 P at 1.53 Å, 1 Si at 1.73 Å
O ×1 at 0.8878 0.6898 0.4237; neighbours 1 P at 1.52 Å, 1 Si at 1.72 Å
O ×1 at 0.1330 0.0399 0.3508; neighbours 1 P at 1.52 Å, 1 Si at 1.82 Å, 1 Li at 2.12 Å
O ×1 at 0.2461 0.4449 0.3207; neighbours 1 P at 1.51 Å, 1 Si at 1.75 Å
O ×1 at 0.4735 0.7938 0.2106; neighbours 1 C at 1.32 Å, 1 Si at 1.80 Å, 1 Li at 1.94 Å
O ×1 at 0.0463 0.7221 0.1447; neighbours 1 C at 1.32 Å, 1 Si at 1.81 Å, 1 Li at 1.98 Å
O ×1 at 0.6882 0.2086 0.0516; neighbours 1 C at 1.21 Å, 1 Li at 1.86 Å
Volume 121.0 Å³ per formula unit, formation energy -2510 kJ/mol

LiSnCPO7
Space group P2_1/m (No. 11), 22 atoms in the conventional cell
Cell: a = 4.976 Å, b = 6.415 Å, c = 8.523 Å, β = 95.07 °
Li ×2 at 0.6558 0.2500 0.6028; neighbours 4 O at 1.92–2.10 Å
Sn ×2 at 0.7189 0.7500 0.8224; neighbours 6 O at 1.98–2.11 Å
P ×2 at 0.7596 0.2500 0.9170; neighbours 4 O at 1.51–1.54 Å
C ×2 at 0.8806 0.7500 0.5514; neighbours 3 O at 1.22–1.34 Å
O ×2 at 0.6182 0.7500 0.5763; neighbours 1 C at 1.34 Å, 1 Li at 1.96 Å, 1 Sn at 2.11 Å
O ×2 at 0.0367 0.2500 0.5797; neighbours 1 C at 1.22 Å, 1 Li at 1.92 Å
O ×2 at 0.0349 0.7500 0.6837; neighbours 1 C at 1.31 Å, 1 Sn at 2.05 Å
O ×4 at 0.6858 0.0648 0.8074; neighbours 1 P at 1.54 Å, 1 Sn at 2.03 Å, 1 Li at 2.10 Å
O ×2 at 0.3895 0.7500 0.9364; neighbours 1 P at 1.51 Å, 1 Sn at 1.98 Å
O ×2 at 0.0617 0.2500 0.9687; neighbours 1 P at 1.53 Å, 1 Sn at 2.00 Å
Volume 135.5 Å³ per formula unit, formation energy -2214 kJ/mol

LiSnCPO7
Space group P1 (No. 1), 22 atoms in the conventional cell
Cell: a = 5.118 Å, b = 6.307 Å, c = 9.529 Å, α = 94.27 °, β = 92.78 °, γ = 93.19 °
Li ×1 at 0.2971 0.4403 0.8742; neighbours 3 O at 1.85–1.92 Å
Li ×1 at 0.7415 0.8758 0.0786; neighbours 4 O at 1.87–2.29 Å
Sn ×1 at 0.7786 0.2869 0.6477; neighbours 6 O at 1.99–2.10 Å
Sn ×1 at 0.1842 0.7634 0.3562; neighbours 6 O at 1.99–2.12 Å
P ×1 at 0.7037 0.7700 0.5693; neighbours 4 O at 1.52–1.53 Å
P ×1 at 0.2578 0.2788 0.4343; neighbours 4 O at 1.52–1.54 Å
C ×1 at 0.7575 0.2260 0.9057; neighbours 3 O at 1.22–1.34 Å
C ×1 at 0.2914 0.7446 0.1007; neighbours 3 O at 1.24–1.31 Å
O ×1 at 0.3623 0.7043 0.9800; neighbours 1 C at 1.24 Å, 2 Li at 1.89–2.29 Å
O ×1 at 0.9706 0.2960 0.8478; neighbours 1 C at 1.32 Å, 1 Li at 1.85 Å, 1 Sn at 2.10 Å
O ×1 at 0.5475 0.2396 0.8187; neighbours 1 C at 1.34 Å, 1 Li at 1.92 Å, 1 Sn at 2.09 Å
O ×1 at 0.8388 0.9738 0.6393; neighbours 1 P at 1.52 Å, 1 Sn at 2.01 Å
O ×1 at 0.7176 0.5989 0.6750; neighbours 1 P at 1.53 Å, 1 Sn at 2.01 Å
O ×1 at 0.1289 0.3488 0.5716; neighbours 1 P at 1.54 Å, 1 Sn at 2.00 Å
O ×1 at 0.4148 0.8018 0.5315; neighbours 1 P at 1.53 Å, 1 Sn at 1.99 Å
O ×1 at 0.5463 0.2441 0.4729; neighbours 1 P at 1.54 Å, 1 Sn at 1.99 Å
O ×1 at 0.8381 0.6983 0.4347; neighbours 1 P at 1.53 Å, 1 Sn at 1.99 Å
O ×1 at 0.1201 0.0749 0.3641; neighbours 1 P at 1.52 Å, 1 Sn at 2.01 Å
O ×1 at 0.2407 0.4502 0.3307; neighbours 1 P at 1.52 Å, 1 Sn at 2.01 Å
O ×1 at 0.4626 0.8028 0.2055; neighbours 1 C at 1.31 Å, 1 Li at 1.97 Å, 1 Sn at 2.09 Å
O ×1 at 0.0496 0.7319 0.1408; neighbours 1 C at 1.31 Å, 1 Li at 1.95 Å, 1 Sn at 2.12 Å
O ×1 at 0.7505 0.1533 0.0205; neighbours 1 C at 1.22 Å, 1 Li at 1.87 Å
Volume 152.9 Å³ per formula unit, formation energy -2205 kJ/mol

Li2TiCPO7
Space group P-1 (No. 2), 24 atoms in the conventional cell
Cell: a = 4.989 Å, b = 6.262 Å, c = 8.433 Å, α = 96.54 °, β = 94.46 °, γ = 95.00 °
Li ×2 at 0.6356 0.0194 0.2166; neighbours 4 O at 1.91–2.07 Å
Li ×2 at 0.2637 0.4546 0.7657; neighbours 4 O at 1.90–2.11 Å
Ti ×2 at 0.8156 0.7573 0.6616; neighbours 6 O at 1.98–2.10 Å, 1 C at 2.47 Å
P ×2 at 0.7083 0.2455 0.5815; neighbours 4 O at 1.53 Å
C ×2 at 0.7415 0.7521 0.9470; neighbours 3 O at 1.25–1.33 Å, 1 Ti at 2.47 Å
O ×2 at 0.5403 0.7128 0.8319; neighbours 1 C at 1.33 Å, 2 Li at 2.03 Å, 1 Ti at 2.09 Å
O ×2 at 0.9751 0.7870 0.8950; neighbours 1 C at 1.29 Å, 1 Ti at 2.05 Å
O ×2 at 0.2773 0.9407 0.3155; neighbours 1 P at 1.53 Å, 1 Ti at 1.98 Å, 1 Li at 2.07 Å
O ×2 at 0.1145 0.5544 0.3362; neighbours 1 P at 1.53 Å, 1 Li at 2.01 Å, 1 Ti at 2.01 Å
O ×2 at 0.1862 0.8213 0.5816; neighbours 1 P at 1.54 Å, 1 Li at 1.98 Å, 1 Ti at 2.04 Å
O ×2 at 0.4129 0.2969 0.5611; neighbours 1 P at 1.54 Å, 1 Ti at 2.10 Å, 1 Li at 2.11 Å
O ×2 at 0.6991 0.7573 0.0914; neighbours 1 C at 1.25 Å, 2 Li at 1.90 Å
Volume 129.9 Å³ per formula unit, formation energy -2858 kJ/mol

Li3TiCPO7
Space group P2_1/m (No. 11), 26 atoms in the conventional cell
Cell: a = 4.894 Å, b = 6.529 Å, c = 8.511 Å, β = 96.82 °
Li ×4 at 0.7700 0.0258 0.7241; neighbours 5 O at 2.08–2.25 Å
Li ×2 at 0.6923 0.7500 0.1062; neighbours 4 O at 1.85–2.09 Å
Ti ×2 at 0.7066 0.2500 0.3236; neighbours 6 O at 2.09–2.25 Å
P ×2 at 0.7686 0.7500 0.4076; neighbours 4 O at 1.52–1.54 Å
C ×2 at 0.8396 0.2500 0.0354; neighbours 3 O at 1.28–1.30 Å
O ×2 at 0.9777 0.7500 0.8412; neighbours 1 C at 1.30 Å, 1 Ti at 2.21 Å, 2 Li at 2.24 Å
O ×2 at 0.5871 0.2500 0.0608; neighbours 1 C at 1.28 Å, 1 Li at 1.85 Å, 1 Ti at 2.24 Å
O ×2 at 0.3296 0.2500 0.4296; neighbours 1 P at 1.52 Å, 1 Ti at 2.15 Å, 2 Li at 2.25 Å
O ×4 at 0.3446 0.4328 0.6952; neighbours 1 P at 1.54 Å, 2 Li at 2.08 Å, 1 Ti at 2.09 Å
O ×2 at 0.0855 0.7500 0.4257; neighbours 1 P at 1.54 Å, 2 Li at 2.12 Å, 1 Ti at 2.25 Å
O ×2 at 0.9098 0.2500 0.8954; neighbours 1 C at 1.28 Å, 3 Li at 1.95–2.12 Å
Volume 135.0 Å³ per formula unit, formation energy -2942 kJ/mol

Li2TlCPO7
Space group P2_1/m (No. 11), 24 atoms in the conventional cell
Cell: a = 4.774 Å, b = 6.457 Å, c = 9.258 Å, β = 96.83 °
Li ×4 at 0.2151 0.0068 0.8321; neighbours 4 O at 1.97–2.18 Å
Tl ×2 at 0.7469 0.2500 0.6244; neighbours 7 O at 2.14–2.73 Å
P ×2 at 0.7612 0.7500 0.6083; neighbours 4 O at 1.53–1.55 Å
C ×2 at 0.7390 0.2500 0.9286; neighbours 3 O at 1.26–1.33 Å
O ×2 at 0.3215 0.7500 0.9421; neighbours 1 C at 1.26 Å, 2 Li at 1.98 Å
O ×2 at 0.9900 0.2500 0.8954; neighbours 1 C at 1.27 Å, 2 Li at 2.03 Å, 1 Tl at 2.64 Å
O ×2 at 0.5291 0.2500 0.8207; neighbours 1 C at 1.33 Å, 2 Li at 2.18 Å, 1 Tl at 2.20 Å
O ×4 at 0.8818 0.9397 0.6930; neighbours 1 P at 1.53 Å, 1 Li at 1.97 Å, 1 Tl at 2.18 Å
O ×2 at 0.1769 0.2500 0.5505; neighbours 1 P at 1.53 Å, 2 Tl at 2.24–2.73 Å
O ×2 at 0.4341 0.7500 0.5987; neighbours 1 P at 1.55 Å, 1 Tl at 2.14 Å
Volume 141.7 Å³ per formula unit, formation energy -2259 kJ/mol